## Relaxed crystal structures (computed, machine-learned potential, ±0.03 eV per atom)

Sr2CuCl2O2
Space group I4/mmm (No. 139), 14 atoms in the conventional cell
Cell: a = 3.951 Å, c = 15.470 Å
Sr ×4; neighbours 4 O at 2.59 Å, 5 Cl at 3.03–3.23 Å
Cu ×2; neighbours 4 O at 1.98 Å, 2 Cl at 2.84 Å
Cl ×4; neighbours 1 Cu at 2.84 Å, 5 Sr at 3.03–3.23 Å
O ×4; neighbours 2 Cu at 1.98 Å, 4 Sr at 2.59 Å
Volume 120.7 Å³ per formula unit, formation energy -17.10 eV per formula unit
Same arrangement of atoms: Ca2CuCl2O2, CuPb2Cl2O2, Sr2CoCl2O2, Sr2CoBr2O2

Sr2CuCl2O2
Space group Pm (No. 6), 7 atoms in the conventional cell
Cell: a = 5.073 Å, b = 4.174 Å, c = 7.160 Å, β = 103.77 °
Sr ×1; neighbours 4 O at 2.34–2.55 Å, 3 Cl at 3.38–3.43 Å
Sr ×1; neighbours 4 O at 2.52–2.61 Å, 3 Cl at 3.01–3.71 Å
Cu ×1; neighbours 1 O at 1.84 Å, 3 Cl at 2.25–2.32 Å
Cl ×1; neighbours 1 Cu at 2.25 Å, 3 Sr at 3.01–3.43 Å
Cl ×1; neighbours 2 Cu at 2.32 Å, 3 Sr at 3.38–3.71 Å
O ×1; neighbours 4 Sr at 2.34–2.61 Å
O ×1; neighbours 1 Cu at 1.84 Å, 4 Sr at 2.52–2.55 Å
Volume 147.2 Å³ per formula unit, formation energy -14.29 eV per formula unit

---

## Relaxed crystal structure (±3 kJ/mol per atom)

SrCu2Te2Cl2O6
Space group P2_1 (No. 4), 26 atoms in the conventional cell
Cell: a = 7.191 Å, b = 7.230 Å, c = 8.220 Å, β = 96.69 °
Sr ×2 at 0.1255 0.9554 0.0643
Cu ×2 at 0.3186 0.9432 0.5844
Cu ×2 at 0.3605 0.4609 0.0876
Te ×2 at 0.1292 0.5928 0.3840
Te ×2 at 0.3547 0.3229 0.7663
Cl ×2 at 0.8963 0.2100 0.2332
Cl ×2 at 0.5543 0.7240 0.6256
O ×2 at 0.5394 0.4029 0.9349
O ×2 at 0.2026 0.2946 0.9384
O ×2 at 0.4619 0.0841 0.7554
O ×2 at 0.1391 0.5770 0.1573
O ×2 at 0.1932 0.8434 0.3850
O ×2 at 0.8715 0.6312 0.3793
Volume 212.2 Å³ per formula unit, formation energy -1869 kJ/mol